Crystal structures (computed, ±0.7 kcal/mol per atom)

Rb2SeCl6
Space group Fm-3m (No. 225), 36 atoms in the conventional cell
Cell: a = 9.861 Å
Rb ×8; neighbours 12 Cl at 3.49 Å
Se ×4; neighbours 6 Cl at 2.39 Å
Cl ×24; neighbours 1 Se at 2.39 Å, 4 Rb at 3.49 Å
Volume 239.7 Å³ per formula unit, formation energy -269 kcal/mol
Same arrangement of atoms: Cs2HfCl6, Cs2TcCl6, Cs2PtCl6, Mg2RuH6

---

RbSm2Cl5
Space group P2_1/c (No. 14), 32 atoms in the conventional cell
Cell: a = 8.934 Å, b = 7.828 Å, c = 12.561 Å, β = 90.19 °
Rb ×4; neighbours 9 Cl at 3.19–3.78 Å
Sm ×4; neighbours 8 Cl at 2.95–3.07 Å
Sm ×4; neighbours 7 Cl at 2.86–3.01 Å
Cl ×4; neighbours 2 Sm at 2.86–2.92 Å, 3 Rb at 3.19–3.78 Å
Cl ×4; neighbours 3 Sm at 2.91–3.07 Å, 2 Rb at 3.31–3.69 Å
Cl ×4; neighbours 3 Sm at 2.96–3.04 Å, 2 Rb at 3.28–3.37 Å
Cl ×4; neighbours 3 Sm at 2.95–3.01 Å, 2 Rb at 3.31–3.40 Å
Cl ×4; neighbours 4 Sm at 2.92–3.03 Å
Volume 219.6 Å³ per formula unit, formation energy -492 kcal/mol

---

Rb3SmCl6
Space group Fm-3m (No. 225), 40 atoms in the conventional cell
Cell: a = 11.362 Å
Rb ×8; neighbours 12 Cl at 4.02 Å
Rb ×4; neighbours 6 Cl at 3.02 Å
Sm ×4; neighbours 6 Cl at 2.66 Å
Cl ×24; neighbours 1 Sm at 2.66 Å, 5 Rb at 3.02–4.02 Å
Volume 366.7 Å³ per formula unit, formation energy -545 kcal/mol
Same arrangement of atoms: K3MoCl6, Rb3InCl6, K3InF6, Cs3SbI6

---

Rb2SmCl5
Space group Pnma (No. 62), 32 atoms in the conventional cell
Cell: a = 12.921 Å, b = 8.778 Å, c = 8.067 Å
Rb ×8; neighbours 9 Cl at 3.21–3.84 Å
Sm ×4; neighbours 7 Cl at 2.71–2.82 Å
Cl ×4; neighbours 1 Sm at 2.72 Å, 4 Rb at 3.22–3.25 Å
Cl ×4; neighbours 1 Sm at 2.71 Å, 4 Rb at 3.30–3.38 Å
Cl ×4; neighbours 1 Sm at 2.74 Å, 4 Rb at 3.21–3.25 Å
Cl ×8; neighbours 2 Sm at 2.81 Å, 3 Rb at 3.46–3.84 Å
Volume 228.7 Å³ per formula unit, formation energy -466 kcal/mol

* * *

Crystal structure

### RbSm2Cl7
Space group Pnma (No. 62), 40 atoms in the conventional cell
Cell: a = 12.618 Å, b = 7.018 Å, c = 12.866 Å
Rb ×4 at 0.4552 0.2500 0.3087; neighbours 12 Cl at 3.43–4.02 Å
Sm ×4 at 0.2690 0.2500 0.9636; neighbours 7 Cl at 2.73–2.82 Å
Sm ×4 at 0.2508 0.2500 0.6613; neighbours 7 Cl at 2.72–2.76 Å
Cl ×8 at 0.3304 0.4963 0.8094; neighbours 2 Sm at 2.74–2.76 Å, 2 Rb at 3.58–4.02 Å
Cl ×8 at 0.3889 0.4894 0.0851; neighbours 2 Sm at 2.72–2.75 Å, 1 Rb at 3.43 Å
Cl ×8 at 0.3720 0.4911 0.5419; neighbours 2 Sm at 2.73 Å, 2 Rb at 3.43–3.60 Å
Cl ×4 at 0.1018 0.2500 0.8176; neighbours 2 Sm at 2.75–2.82 Å, 2 Rb at 3.58 Å
Volume 284.8 Å³ per formula unit, formation energy -599 kcal/mol